# Relaxed crystal structures (calculated, from a machine-learned potential, ±0.03 eV per atom)

LiLa3MnO7
Space group P2_1/m (No. 11), 24 atoms in the conventional cell
Cell: a = 5.420 Å, b = 5.354 Å, c = 10.437 Å, β = 105.01 °
Li ×2 at 0.8420 0.7500 0.6885; neighbours 6 O at 1.95–2.29 Å
La ×2 at 0.2490 0.7500 0.4999; neighbours 12 O at 2.50–2.93 Å
La ×2 at 0.0668 0.7500 0.1428; neighbours 9 O at 2.32–2.91 Å
La ×2 at 0.5849 0.2500 0.1428; neighbours 9 O at 2.47–3.07 Å
Mn ×2 at 0.3492 0.2500 0.6893; neighbours 6 O at 1.83–2.10 Å
O ×2 at 0.2950 0.2500 0.5091; neighbours 1 Mn at 1.83 Å, 1 Li at 2.00 Å, 4 La at 2.50–2.93 Å
O ×2 at 0.0005 0.7500 0.9141; neighbours 1 Li at 2.29 Å, 5 La at 2.32–3.07 Å
O ×2 at 0.4215 0.2500 0.8974; neighbours 1 Mn at 2.10 Å, 5 La at 2.48–2.91 Å
O ×4 at 0.0995 0.0054 0.6796; neighbours 1 Mn at 1.87 Å, 1 Li at 1.97 Å, 4 La at 2.57–2.64 Å
O ×4 at 0.4046 0.5040 0.2948; neighbours 1 Mn at 1.85 Å, 1 Li at 1.95 Å, 4 La at 2.47–2.82 Å
Volume 146.3 Å³ per formula unit, formation energy -38.19 eV per formula unit

---

Pb2Al3Si3O16
Space group Ccc2 (No. 37), 96 atoms in the conventional cell
Cell: a = 12.831 Å, b = 13.129 Å, c = 9.192 Å
Al ×4 at 0.0000 0.5000 0.2568; neighbours 4 O at 1.73 Å
Al ×8 at 0.8825 0.8681 0.9977; neighbours 4 O at 1.71–1.78 Å
Si ×4 at 0.0000 0.0000 0.2511; neighbours 4 O at 1.61 Å
Si ×8 at 0.1237 0.6256 0.5035; neighbours 4 O at 1.59–1.65 Å
Pb ×8 at 0.7524 0.9314 0.2927; neighbours 7 O at 2.40–2.67 Å
O ×8 at 0.7518 0.2042 0.1715; neighbours 1 O at 1.20 Å
O ×8 at 0.8028 0.2510 0.8429; neighbours 1 O at 1.36 Å, 2 Pb at 2.52 Å
O ×8 at 0.5965 0.0535 0.3663; neighbours 1 Si at 1.62 Å, 1 Al at 1.74 Å, 1 Pb at 2.65 Å
O ×8 at 0.7490 0.8915 0.0381; neighbours 1 Si at 1.65 Å, 1 Al at 1.78 Å, 1 Pb at 2.40 Å
O ×8 at 0.9122 0.0551 0.3503; neighbours 1 Si at 1.62 Å, 1 Al at 1.73 Å, 1 Pb at 2.67 Å
O ×8 at 0.9269 0.4162 0.6534; neighbours 1 Si at 1.62 Å, 1 Al at 1.73 Å, 1 Pb at 2.64 Å
O ×8 at 0.0962 0.2588 0.9715; neighbours 1 Si at 1.59 Å, 1 Al at 1.71 Å
O ×8 at 0.9346 0.0812 0.6567; neighbours 1 Si at 1.61 Å, 1 Al at 1.74 Å, 1 Pb at 2.66 Å
Volume 387.1 Å³ per formula unit, formation energy -58.14 eV per formula unit

---

MnOF
Space group Pnma (No. 62), 12 atoms in the conventional cell
Cell: a = 5.309 Å, b = 3.691 Å, c = 8.566 Å
Mn ×4 at 0.8621 0.2500 0.4065; neighbours 2 F at 1.87–2.05 Å, 3 O at 1.88 Å
O ×4 at 0.6327 0.2500 0.9518; neighbours 3 Mn at 1.88 Å
F ×4 at 0.5542 0.2500 0.3013; neighbours 2 Mn at 1.87–2.05 Å
Volume 42.0 Å³ per formula unit, formation energy -6.86 eV per formula unit